## Relaxed crystal structure (calculated, ±0.05 eV per atom)

### Mg2LaSi2
Space group P4/mmm (No. 123), 5 atoms in the conventional cell
Cell: a = 4.288 Å, c = 5.806 Å
La ×1 at 0.0000 0.0000 0.0000; neighbours 8 Si at 3.25 Å, 8 Mg at 3.61 Å, 4 La at 4.29 Å
Mg ×2 at 0.0000 0.5000 0.5000; neighbours 4 Si at 2.76 Å, 4 Mg at 3.03 Å, 4 La at 3.61 Å
Si ×2 at 0.5000 0.5000 0.1997; neighbours 1 Si at 2.32 Å, 4 Mg at 2.76 Å, 4 La at 3.25 Å
Volume 106.8 Å³ per formula unit, formation energy −2.56 eV per formula unit